Relaxed crystal structures (computed, machine-learned potential, ±0.7 kcal/mol per atom)

### SrLa3Cr4O12
Space group P1 (No. 1), 20 atoms in the conventional cell
Cell: a = 5.428 Å, b = 5.488 Å, c = 7.701 Å, α = 90.06 °, β = 90.90 °, γ = 90.35 °
Sr ×1 at 0.5014 0.9974 0.2517
La ×1 at 0.9990 0.5034 0.7478
La ×1 at 0.4975 0.0009 0.7461
La ×1 at 0.0024 0.4986 0.2535
Cr ×1 at 0.9998 0.0004 0.0013
Cr ×1 at 0.5007 0.5010 0.0027
Cr ×1 at 0.9999 0.9997 0.4987
Cr ×1 at 0.5000 0.5002 0.4991
O ×1 at 0.0002 0.9475 0.7510
O ×1 at 0.5019 0.4546 0.2438
O ×1 at 0.9996 0.0575 0.2492
O ×1 at 0.4982 0.5525 0.7543
O ×1 at 0.2215 0.2797 0.5283
O ×1 at 0.7717 0.2778 0.9705
O ×1 at 0.7245 0.7639 0.0203
O ×1 at 0.2753 0.7736 0.4807
O ×1 at 0.7238 0.2252 0.5319
O ×1 at 0.2763 0.2343 0.9678
O ×1 at 0.2230 0.7169 0.0232
O ×1 at 0.7833 0.7150 0.4780
Volume 229.3 Å³ per formula unit, formation energy -1400 kcal/mol

### SrLa4Cr5O15
Space group Cm (No. 8), 50 atoms in the conventional cell
Cell: a = 16.340 Å, b = 5.449 Å, c = 6.669 Å, β = 105.80 °
Sr ×2 at 0.5016 0.5000 0.9994
La ×2 at 0.9012 0.5000 0.6005
La ×2 at 0.7984 0.0000 0.2022
La ×2 at 0.6972 0.5000 0.7969
La ×2 at 0.6009 0.0000 0.4039
Cr ×2 at 0.5993 0.0000 0.8997
Cr ×2 at 0.9996 0.0000 0.4979
Cr ×2 at 0.9005 0.5000 0.1004
Cr ×2 at 0.8005 0.0000 0.7026
Cr ×2 at 0.7004 0.5000 0.2999
O ×4 at 0.5496 0.7547 0.6926
O ×4 at 0.9489 0.7419 0.2994
O ×4 at 0.8465 0.2576 0.9060
O ×4 at 0.7507 0.7503 0.5018
O ×4 at 0.6550 0.2461 0.0992
O ×2 at 0.6977 0.0000 0.7919
O ×2 at 0.6020 0.5000 0.4055
O ×2 at 0.9970 0.5000 0.9994
O ×2 at 0.8979 0.0000 0.5925
O ×2 at 0.8044 0.5000 0.2090
Volume 285.7 Å³ per formula unit, formation energy -1752 kcal/mol